# Crystal structure (computed, from a machine-learned potential, ±5 kJ/mol per atom)

### Ag3Bi
Space group P-6m2 (No. 187), 4 atoms in the conventional cell
Cell: a = 3.173 Å, c = 9.435 Å
Ag ×1 at 0.3333 0.6667 0.5000
Ag ×2 at 0.0000 0.0000 0.2727
Bi ×1 at 0.3333 0.6667 0.0000
Volume 82.3 Å³ per formula unit, formation energy 70 kJ/mol


# Crystal structure (±0.03 eV per atom)

### Ag3Bi14Br21
Space group P1 (No. 1), 76 atoms in the conventional cell
Cell: a = 12.636 Å, b = 13.450 Å, c = 14.832 Å, α = 90.09 °, β = 90.94 °, γ = 108.62 °
Ag: neighbours 6 Br at 2.68–3.35 Å
Bi: neighbours 1 to 6 Br at 2.71–3.59 Å
Br: neighbours 1 to 4 Bi at 2.71–3.59 Å, 0 to 2 Ag at 2.68–3.35 Å
Volume 1194.2 Å³ per formula unit, formation energy -18.22 eV per formula unit